Mixtures of solids and their lowest-energy products at 0 K (computed, machine-learned potential)

ZnTe + UTe3: no products of lower energy found
Np2Se5 + 4 Cu = Cu2Se + 2 CuNpSe2   -0.86 ± 0.4 eV
Sc2O3 + Ce: no products of lower energy found
TmCl3 + Pa: no products of lower energy found
BaS + Th: no products of lower energy found
TaF5 + 5 Na = Ta + 5 NaF   -9.93 ± 0.2 eV
4 TaBr5 + 5 Fe = 5 FeBr2 + 2 Ta2Br5   -2.41 ± 0.6 eV
ReSe2 + Dy2Se3: no products of lower energy found
WBr4 + MnBr2: no products of lower energy found
BBr3 + EuBr3: no products of lower energy found